# Crystal structures (computed, machine-learned potential, ±3 kJ/mol per atom)

### Li2O2
Space group P4/mmm (No. 123), 2 atoms in the conventional cell
Cell: a = 2.661 Å, c = 2.034 Å
Li ×1 at 0.0000 0.0000 0.0000
O ×1 at 0.5000 0.5000 0.5000
Volume 28.8 Å³ per formula unit, formation energy -432 kJ/mol

### Li2O
Space group Fm-3m (No. 225), 12 atoms in the conventional cell
Cell: a = 4.561 Å
Li ×8 at 0.2500 0.7500 0.7500
O ×4 at 0.0000 0.0000 0.0000
Volume 23.7 Å³ per formula unit, formation energy -601 kJ/mol